Relaxed crystal structures (calculated, from a machine-learned potential, ±0.03 eV/atom)

### Na17Pd15F48
Space group P1 (No. 1), 160 atoms in the conventional cell
Cell: a = 6.614 Å, b = 6.764 Å, c = 49.421 Å, α = 90.15 °, β = 92.85 °, γ = 91.01 °
Na: neighbours 6 to 8 F at 2.18–2.78 Å
Pd: neighbours 4 to 6 F at 1.92–2.27 Å
F: neighbours 1 to 3 Pd at 1.92–2.27 Å, 0 to 3 Na at 2.18–2.78 Å
Volume 1103.9 Å³ per formula unit, formation energy -2.034 eV/atom

### NaPrF4
Space group P1 (No. 1), 18 atoms in the conventional cell
Cell: a = 6.074 Å, b = 7.103 Å, c = 7.115 Å, α = 63.09 °, β = 64.80 °, γ = 64.79 °
Na ×1 at 0.6675 0.4720 0.1771; neighbours 6 F at 2.26–2.45 Å
Na ×1 at 0.6625 0.9947 0.6918; neighbours 6 F at 2.26–2.38 Å
Na ×1 at 0.3299 0.4255 0.9110; neighbours 9 F at 2.35–2.68 Å
Pr ×1 at 0.0032 0.9934 0.0029; neighbours 9 F at 2.36–2.45 Å
Pr ×1 at 0.9972 0.4933 0.5102; neighbours 9 F at 2.37–2.48 Å
Pr ×1 at 0.3358 0.9174 0.4126; neighbours 9 F at 2.39–2.42 Å
F ×1 at 0.2582 0.6199 0.1353; neighbours 2 Na at 2.34 Å, 2 Pr at 2.41–2.42 Å
F ×1 at 0.2789 0.1249 0.6302; neighbours 1 Na at 2.27 Å, 3 Pr at 2.42–2.45 Å
F ×1 at 0.9812 0.3759 0.8894; neighbours 2 Na at 2.26–2.37 Å, 2 Pr at 2.41 Å
F ×1 at 0.9725 0.8827 0.3897; neighbours 1 Na at 2.37 Å, 3 Pr at 2.40–2.45 Å
F ×1 at 0.7560 0.7280 0.2366; neighbours 1 Na at 2.34 Å, 3 Pr at 2.40–2.48 Å
F ×1 at 0.7538 0.2372 0.7506; neighbours 2 Na at 2.26–2.38 Å, 2 Pr at 2.40 Å
F ×1 at 0.3701 0.0024 0.0357; neighbours 2 Na at 2.34–2.65 Å, 2 Pr at 2.37–2.40 Å
F ×1 at 0.3672 0.5380 0.5049; neighbours 2 Na at 2.37–2.56 Å, 2 Pr at 2.38–2.41 Å
F ×1 at 0.5893 0.7049 0.6651; neighbours 2 Pr at 2.37–2.41 Å, 2 Na at 2.38–2.58 Å
F ×1 at 0.5937 0.1634 0.2017; neighbours 2 Na at 2.34–2.67 Å, 2 Pr at 2.37–2.39 Å
F ×1 at 0.0458 0.8140 0.7737; neighbours 2 Na at 2.31–2.55 Å, 2 Pr at 2.36–2.40 Å
F ×1 at 0.0371 0.2741 0.3194; neighbours 2 Pr at 2.37–2.40 Å, 2 Na at 2.45–2.68 Å
Volume 79.0 Å³ per formula unit, formation energy -3.940 eV/atom

### Na2PtF6
Space group P321 (No. 150), 27 atoms in the conventional cell
Cell: a = 9.270 Å, c = 5.064 Å
Na ×3 at 0.0000 0.6324 0.5000; neighbours 6 F at 2.27–2.38 Å
Na ×3 at 0.2987 0.0000 0.0000; neighbours 6 F at 2.20–2.31 Å
Pt ×1 at 0.0000 0.0000 0.5000; neighbours 6 F at 1.93 Å
Pt ×2 at 0.3333 0.6667 0.0027; neighbours 6 F at 1.93 Å
F ×6 at 0.0945 0.8941 0.2901; neighbours 1 Pt at 1.93 Å, 2 Na at 2.20–2.38 Å
F ×6 at 0.2216 0.7536 0.7883; neighbours 1 Pt at 1.93 Å, 2 Na at 2.29 Å
F ×6 at 0.4151 0.8644 0.2177; neighbours 1 Pt at 1.93 Å, 2 Na at 2.27–2.31 Å
Volume 125.6 Å³ per formula unit, formation energy -2.223 eV/atom

### Rb2NaRhF6
Space group Fm-3m (No. 225), 40 atoms in the conventional cell
Cell: a = 8.415 Å
Rb ×8 at 0.2500 0.2500 0.2500; neighbours 12 F at 2.98 Å
Na ×4 at 0.0000 0.0000 0.0000; neighbours 6 F at 2.24 Å
Rh ×4 at 0.0000 0.5000 0.0000; neighbours 6 F at 1.97 Å
F ×24 at 0.7341 0.0000 0.0000; neighbours 1 Rh at 1.97 Å, 1 Na at 2.24 Å, 4 Rb at 2.98 Å
Volume 149.0 Å³ per formula unit, formation energy -2.613 eV/atom

### Rb2NaSbF6
Space group Fm-3m (No. 225), 40 atoms in the conventional cell
Cell: a = 8.835 Å
Rb ×8 at 0.2500 0.7500 0.7500; neighbours 12 F at 3.12 Å
Na ×4 at 0.5000 0.5000 0.0000; neighbours 6 F at 2.24 Å
Sb ×4 at 0.5000 0.5000 0.5000; neighbours 6 F at 2.17 Å
F ×24 at 0.2460 0.5000 0.0000; neighbours 1 Sb at 2.17 Å, 1 Na at 2.24 Å, 4 Rb at 3.12 Å
Volume 172.4 Å³ per formula unit, formation energy -2.747 eV/atom

### Rb2NaScF6
Space group Fm-3m (No. 225), 40 atoms in the conventional cell
Cell: a = 8.533 Å
Rb ×8 at 0.2500 0.7500 0.2500; neighbours 12 F at 3.02 Å
Na ×4 at 0.5000 0.5000 0.5000; neighbours 6 F at 2.26 Å
Sc ×4 at 0.0000 0.5000 0.5000; neighbours 6 F at 2.01 Å
F ×24 at 0.2353 0.5000 0.5000; neighbours 1 Sc at 2.01 Å, 1 Na at 2.26 Å, 4 Rb at 3.02 Å
Volume 155.3 Å³ per formula unit, formation energy -3.610 eV/atom